Crystal structures (calculated, ±3 kJ/mol per atom)

### Li5Mn3Sb2O10
Space group P1 (No. 1), 40 atoms in the conventional cell
Cell: a = 5.272 Å, b = 8.167 Å, c = 10.731 Å, α = 71.93 °, β = 79.63 °, γ = 71.34 °
Li ×1 at 0.9772 0.5163 0.2452; neighbours 6 O at 2.03–2.37 Å
Li ×1 at 0.9936 0.4878 0.7530; neighbours 6 O at 2.03–2.42 Å
Li ×1 at 0.5235 0.6111 0.1256; neighbours 4 O at 1.95–2.18 Å
Li ×1 at 0.5133 0.6049 0.6250; neighbours 5 O at 1.97–2.37 Å
Li ×1 at 0.4850 0.3955 0.3766; neighbours 5 O at 2.01–2.38 Å
Li ×1 at 0.5005 0.4077 0.8735; neighbours 6 O at 2.00–2.48 Å
Li ×1 at 0.4753 0.2347 0.1711; neighbours 4 O at 1.99–2.14 Å
Li ×1 at 0.4929 0.2042 0.7040; neighbours 6 O at 1.93–2.37 Å
Li ×1 at 0.5302 0.7683 0.3109; neighbours 5 O at 1.91–2.25 Å
Li ×1 at 0.5479 0.7542 0.8271; neighbours 5 O at 2.03–2.42 Å
Mn ×1 at 0.5011 0.0027 0.5029; neighbours 6 O at 2.13–2.28 Å
Mn ×1 at 0.9828 0.1105 0.8399; neighbours 6 O at 2.10–2.62 Å
Mn ×1 at 0.0014 0.8868 0.1583; neighbours 6 O at 2.05–2.27 Å
Mn ×1 at 0.5163 0.9850 1.0000; neighbours 6 O at 2.16–2.28 Å
Mn ×1 at 0.9984 0.1128 0.3397; neighbours 6 O at 2.12–2.40 Å
Mn ×1 at 0.9998 0.8925 0.6635; neighbours 6 O at 2.07–2.52 Å
Sb ×1 at 0.9778 0.3002 0.0438; neighbours 6 O at 1.93–2.03 Å
Sb ×1 at 0.9787 0.3101 0.5450; neighbours 6 O at 1.95–2.05 Å
Sb ×1 at 0.0208 0.6975 0.4550; neighbours 6 O at 1.95–2.05 Å
Sb ×1 at 0.0391 0.6931 0.9487; neighbours 3 O at 2.03–2.05 Å
O ×1 at 0.7700 0.1423 0.0297; neighbours 1 Sb at 1.99 Å, 2 Li at 2.10–2.48 Å, 3 Mn at 2.19–2.25 Å
O ×1 at 0.7518 0.1808 0.5104; neighbours 1 Sb at 1.97 Å, 3 Mn at 2.16–2.52 Å, 2 Li at 2.17–2.30 Å
O ×1 at 0.2437 0.8373 0.4805; neighbours 1 Sb at 1.98 Å, 3 Mn at 2.23–2.40 Å, 2 Li at 2.24–2.30 Å
O ×1 at 0.2809 0.8170 0.9888; neighbours 1 Sb at 2.03 Å, 2 Li at 2.09–2.11 Å, 3 Mn at 2.16–2.62 Å
O ×1 at 0.2194 0.0850 0.1582; neighbours 1 Sb at 2.00 Å, 3 Mn at 2.12–2.27 Å, 1 Li at 2.14 Å
O ×1 at 0.2155 0.0898 0.6540; neighbours 1 Sb at 1.99 Å, 3 Mn at 2.13–2.22 Å, 1 Li at 2.18 Å
O ×1 at 0.7833 0.9203 0.3486; neighbours 1 Sb at 1.99 Å, 3 Mn at 2.14–2.21 Å, 1 Li at 2.25 Å
O ×1 at 0.7202 0.9857 0.8063; neighbours 2 Li at 1.93–2.28 Å, 3 Mn at 2.07–2.16 Å
O ×1 at 0.2091 0.4431 0.0671; neighbours 3 Li at 1.99–2.39 Å, 2 Sb at 2.03–2.05 Å
O ×1 at 0.2090 0.4578 0.5676; neighbours 2 Sb at 2.00–2.05 Å, 3 Li at 2.15–2.38 Å
O ×1 at 0.7887 0.5501 0.4335; neighbours 2 Sb at 2.00–2.05 Å, 3 Li at 2.10–2.37 Å
O ×1 at 0.7599 0.5041 0.9233; neighbours 1 Sb at 1.93 Å, 3 Li at 2.00–2.03 Å
O ×1 at 0.7377 0.7548 0.1466; neighbours 3 Li at 1.91–2.03 Å, 2 Mn at 2.05–2.19 Å
O ×1 at 0.7755 0.7512 0.6104; neighbours 1 Sb at 1.99 Å, 3 Li at 2.06–2.42 Å, 2 Mn at 2.14–2.21 Å
O ×1 at 0.2277 0.2536 0.3906; neighbours 1 Sb at 2.00 Å, 2 Li at 2.01–2.37 Å, 2 Mn at 2.14–2.22 Å
O ×1 at 0.2284 0.2425 0.8899; neighbours 1 Sb at 2.00 Å, 2 Mn at 2.15–2.28 Å, 3 Li at 2.22–2.27 Å
O ×1 at 0.7470 0.3454 0.2052; neighbours 1 Sb at 1.99 Å, 4 Li at 2.06–2.29 Å, 1 Mn at 2.20 Å
O ×1 at 0.7554 0.3554 0.7033; neighbours 1 Sb at 1.95 Å, 4 Li at 2.04–2.14 Å, 1 Mn at 2.21 Å
O ×1 at 0.2468 0.6518 0.2972; neighbours 1 Sb at 1.95 Å, 4 Li at 2.06–2.29 Å, 1 Mn at 2.22 Å
O ×1 at 0.2747 0.6558 0.7804; neighbours 4 Li at 1.97–2.42 Å, 1 Sb at 2.05 Å, 1 Mn at 2.18 Å
Volume 207.2 Å³ per formula unit, formation energy -3875 kJ/mol

---

### Li2Mn3SbO8
Space group P4_332 (No. 212), 56 atoms in the conventional cell
Cell: a = 8.451 Å
Li ×8 at 0.5044 0.5044 0.5044; neighbours 4 O at 1.98–2.12 Å
Mn ×12 at 0.6226 0.6274 0.1250; neighbours 6 O at 1.97–2.13 Å
Sb ×4 at 0.6250 0.3750 0.8750; neighbours 6 O at 1.99 Å
O ×24 at 0.6053 0.6091 0.8744; neighbours 2 Mn at 1.97–2.13 Å, 1 Li at 1.98 Å, 1 Sb at 1.99 Å
O ×8 at 0.6095 0.1095 0.3905; neighbours 3 Mn at 1.97 Å, 1 Li at 2.12 Å
Volume 150.9 Å³ per formula unit, formation energy -2732 kJ/mol

---

### Li2Mn2SbO6
Space group Aea2 (No. 41), 44 atoms in the conventional cell
Cell: a = 10.222 Å, b = 5.479 Å, c = 9.015 Å
Li ×8 at 0.7774 0.3002 0.1862; neighbours 4 O at 1.89–2.11 Å
Mn ×4 at 0.0000 0.5000 0.3509; neighbours 6 O at 2.14–2.22 Å
Mn ×4 at 0.5000 0.5000 0.1821; neighbours 6 O at 1.91–2.36 Å
Sb ×4 at 0.5000 0.5000 0.5138; neighbours 6 O at 1.97–2.01 Å
O ×8 at 0.4009 0.3599 0.3405; neighbours 2 Mn at 1.91–2.22 Å, 1 Sb at 2.01 Å, 1 Li at 2.07 Å
O ×8 at 0.6178 0.6296 0.6678; neighbours 2 Li at 1.89–2.11 Å, 1 Sb at 1.97 Å, 2 Mn at 2.16–2.36 Å
O ×8 at 0.9057 0.1823 0.0322; neighbours 2 Mn at 1.94–2.14 Å, 1 Sb at 2.00 Å, 1 Li at 2.02 Å
Volume 126.2 Å³ per formula unit, formation energy -2128 kJ/mol

---

### Li6Mn5SbO12
Space group C2 (No. 5), 48 atoms in the conventional cell
Cell: a = 5.422 Å, b = 8.909 Å, c = 10.339 Å, β = 99.36 °
Li ×4 at 0.2460 0.1697 0.2843; neighbours 4 O at 1.87–2.12 Å
Li ×4 at 0.2575 0.9962 0.7162; neighbours 4 O at 1.88–2.14 Å
Li ×4 at 0.2477 0.8317 0.2880; neighbours 4 O at 1.82–2.09 Å
Mn ×2 at 0.5000 0.3318 0.5000; neighbours 6 O at 1.95–2.28 Å
Mn ×2 at 0.5000 0.9998 0.5000; neighbours 6 O at 2.12–2.29 Å
Mn ×2 at 0.5000 0.6659 0.5000; neighbours 6 O at 1.95–2.30 Å
Mn ×2 at 0.5000 0.1681 0.0000; neighbours 6 O at 2.13–2.21 Å
Mn ×2 at 0.5000 0.8339 0.0000; neighbours 6 O at 1.94–2.18 Å
Sb ×2 at 0.5000 0.4986 0.0000; neighbours 6 O at 1.94–2.02 Å
O ×4 at 0.8103 0.8481 0.8901; neighbours 1 Li at 1.82 Å, 1 Sb at 1.94 Å, 2 Mn at 2.13–2.18 Å
O ×4 at 0.3985 0.1790 0.6160; neighbours 3 Li at 1.93–2.14 Å, 3 Mn at 1.95–2.30 Å
O ×4 at 0.0951 0.9993 0.3922; neighbours 3 Mn at 1.97–2.29 Å, 3 Li at 2.05–2.12 Å
O ×4 at 0.2893 0.9883 0.9001; neighbours 1 Li at 1.88 Å, 2 Mn at 1.97–2.13 Å, 1 Sb at 2.02 Å
O ×4 at 0.3963 0.8189 0.6145; neighbours 3 Li at 1.93–2.10 Å, 3 Mn at 1.95–2.28 Å
O ×4 at 0.8301 0.1697 0.8991; neighbours 1 Li at 1.87 Å, 2 Mn at 1.94–2.21 Å, 1 Sb at 1.99 Å
Volume 246.4 Å³ per formula unit, formation energy -4864 kJ/mol

---

### Li3Mn3SbO8
Space group C2/m (No. 12), 30 atoms in the conventional cell
Cell: a = 10.208 Å, b = 6.149 Å, c = 6.032 Å, β = 124.48 °
Li ×2 at 0.5000 0.5000 0.0000; neighbours 6 O at 2.11–2.16 Å
Li ×4 at 0.7500 0.2500 0.5000; neighbours 6 O at 2.04–2.39 Å
Mn ×2 at 0.0000 0.5000 0.5000; neighbours 6 O at 2.15–2.17 Å
Mn ×4 at 0.2500 0.2500 0.0000; neighbours 6 O at 1.94–2.29 Å
Sb ×2 at 0.0000 0.0000 0.5000; neighbours 6 O at 1.95–1.99 Å
O ×4 at 0.2516 0.5000 0.8044; neighbours 3 Mn at 1.94–2.15 Å, 3 Li at 2.11–2.39 Å
O ×4 at 0.7312 0.5000 0.7018; neighbours 1 Sb at 1.95 Å, 2 Li at 2.04 Å, 2 Mn at 2.29 Å
O ×8 at 0.9826 0.2294 0.2526; neighbours 2 Mn at 1.97–2.17 Å, 1 Sb at 1.99 Å, 2 Li at 2.16–2.25 Å
Volume 156.1 Å³ per formula unit, formation energy -2962 kJ/mol

---

### Li2Mn3SbO8
Space group P-1 (No. 2), 28 atoms in the conventional cell
Cell: a = 5.906 Å, b = 6.022 Å, c = 10.241 Å, α = 72.95 °, β = 75.05 °, γ = 61.35 °
Li ×2 at 0.0428 0.5824 0.3163; neighbours 4 O at 1.97–2.10 Å
Li ×2 at 0.5534 0.0811 0.8145; neighbours 4 O at 1.91–2.08 Å
Mn ×1 at 0.5000 0.0000 0.5000; neighbours 6 O at 1.94–2.20 Å
Mn ×1 at 0.0000 0.0000 0.5000; neighbours 6 O at 1.95–2.22 Å
Mn ×1 at 0.5000 0.5000 0.0000; neighbours 6 O at 1.91–2.19 Å
Mn ×1 at 0.0000 0.5000 0.0000; neighbours 6 O at 1.95–2.17 Å
Mn ×2 at 0.7481 0.2544 0.2480; neighbours 6 O at 1.93–2.26 Å
Sb ×1 at 0.5000 0.5000 0.5000; neighbours 6 O at 1.98 Å
Sb ×1 at 0.0000 0.0000 0.0000; neighbours 6 O at 1.94–2.03 Å
O ×2 at 0.8327 0.9346 0.3842; neighbours 3 Mn at 1.94 Å, 1 Li at 2.10 Å
O ×2 at 0.3446 0.4254 0.8868; neighbours 3 Mn at 1.91–1.97 Å, 1 Li at 2.08 Å
O ×2 at 0.6598 0.1451 0.6103; neighbours 2 Mn at 1.95–2.20 Å, 1 Sb at 1.98 Å, 1 Li at 2.00 Å
O ×2 at 0.1032 0.6410 0.1104; neighbours 2 Mn at 1.95–2.19 Å, 1 Sb at 2.00 Å, 1 Li at 2.00 Å
O ×2 at 0.3746 0.3560 0.3983; neighbours 2 Mn at 1.95–2.26 Å, 1 Sb at 1.98 Å, 1 Li at 2.01 Å
O ×2 at 0.8817 0.8909 0.8811; neighbours 1 Li at 1.91 Å, 1 Sb at 1.94 Å, 2 Mn at 2.16 Å
O ×2 at 0.8280 0.3917 0.3691; neighbours 2 Mn at 1.93–2.22 Å, 1 Li at 1.97 Å, 1 Sb at 1.98 Å
O ×2 at 0.3536 0.8554 0.8836; neighbours 2 Mn at 1.98–2.00 Å, 1 Sb at 2.03 Å, 1 Li at 2.07 Å
Volume 151.3 Å³ per formula unit, formation energy -2766 kJ/mol

---

### Li2Mn3SbO8
Space group P-1 (No. 2), 14 atoms in the conventional cell
Cell: a = 5.897 Å, b = 5.921 Å, c = 5.947 Å, α = 119.82 °, β = 117.26 °, γ = 90.18 °
Li ×1 at 0.0000 0.0000 0.5000; neighbours 6 O at 2.09–2.17 Å
Li ×1 at 0.0000 0.5000 0.5000; neighbours 6 O at 2.02–2.28 Å
Mn ×1 at 0.0000 0.5000 0.0000; neighbours 6 O at 1.91–1.94 Å
Mn ×1 at 0.5000 0.0000 0.5000; neighbours 6 O at 1.93–2.38 Å
Mn ×1 at 0.5000 0.5000 0.5000; neighbours 6 O at 2.12–2.23 Å
Sb ×1 at 0.0000 0.0000 0.0000; neighbours 6 O at 1.98 Å
O ×2 at 0.7615 0.2607 0.5672; neighbours 3 Mn at 1.91–2.14 Å, 2 Li at 2.11–2.28 Å
O ×2 at 0.7857 0.7467 0.0056; neighbours 2 Mn at 1.93–2.23 Å, 1 Sb at 1.98 Å, 1 Li at 2.17 Å
O ×2 at 0.8020 0.2744 0.0389; neighbours 2 Mn at 1.94–2.38 Å, 1 Sb at 1.99 Å, 1 Li at 2.02 Å
O ×2 at 0.2427 0.2048 0.4491; neighbours 2 Mn at 1.95–2.12 Å, 1 Sb at 1.98 Å, 2 Li at 2.09–2.25 Å
Volume 152.8 Å³ per formula unit, formation energy -2648 kJ/mol

---

### Li6Mn3Sb3O16
Space group Cm (No. 8), 56 atoms in the conventional cell
Cell: a = 10.367 Å, b = 5.911 Å, c = 9.811 Å, β = 91.46 °
Li ×2 at 0.3396 0.0000 0.4745; neighbours 4 O at 2.04–2.39 Å
Li ×2 at 0.3352 0.0000 0.1227; neighbours 4 O at 1.95–2.13 Å
Li ×2 at 0.0195 0.0000 0.0045; neighbours 4 O at 1.77–2.02 Å
Li ×2 at 0.0162 0.0000 0.4977; neighbours 4 O at 1.78–1.93 Å
Li ×2 at 0.1577 0.5000 0.9941; neighbours 6 O at 2.09–2.41 Å
Li ×2 at 0.1621 0.5000 0.6173; neighbours 4 O at 1.94–2.22 Å
Mn ×2 at 0.1623 0.0000 0.7827; neighbours 6 O at 1.91–2.23 Å
Mn ×4 at 0.0864 0.2525 0.2842; neighbours 6 O at 1.89–1.97 Å
Sb ×4 at 0.4099 0.7522 0.7866; neighbours 6 O at 1.94–2.00 Å
Sb ×2 at 0.3334 0.5000 0.2832; neighbours 6 O at 1.96–2.06 Å
O ×4 at 0.4312 0.7312 0.3890; neighbours 2 Li at 1.93–2.04 Å, 1 Mn at 1.94 Å, 1 Sb at 1.98 Å
O ×2 at 0.4790 0.0000 0.6724; neighbours 2 Li at 1.99–2.39 Å, 2 Sb at 1.99 Å
O ×2 at 0.3461 0.0000 0.9067; neighbours 2 Sb at 2.00 Å, 1 Li at 2.13 Å, 1 Mn at 2.23 Å
O ×2 at 0.4756 0.5000 0.6729; neighbours 1 Li at 1.78 Å, 2 Sb at 1.99 Å, 1 Mn at 2.19 Å
O ×2 at 0.0045 0.0000 0.1842; neighbours 1 Li at 1.77 Å, 2 Mn at 1.97 Å, 1 Sb at 2.04 Å
O ×4 at 0.2489 0.7704 0.6828; neighbours 1 Mn at 1.91 Å, 1 Li at 1.94 Å, 1 Sb at 1.94 Å
O ×2 at 0.3471 0.5000 0.9028; neighbours 2 Sb at 2.00 Å, 2 Li at 2.02–2.18 Å
O ×2 at 0.1568 0.0000 0.3844; neighbours 2 Li at 1.86–2.07 Å, 2 Mn at 1.92 Å
O ×4 at 0.2391 0.2678 0.1783; neighbours 1 Mn at 1.92 Å, 2 Li at 1.95–2.41 Å, 1 Sb at 1.96 Å
O ×2 at 0.1663 0.5000 0.3916; neighbours 2 Mn at 1.97 Å, 1 Sb at 2.06 Å, 1 Li at 2.22 Å
O ×4 at 0.0745 0.2292 0.8874; neighbours 2 Li at 1.87–2.09 Å, 1 Mn at 1.94 Å, 1 Sb at 1.95 Å
O ×2 at 0.0181 0.5000 0.1837; neighbours 2 Mn at 1.89 Å, 2 Li at 1.97–2.39 Å
Volume 300.5 Å³ per formula unit, formation energy -5259 kJ/mol

* * *

Crystal structure (±0.03 eV per atom)

Li2Mn3SbO8
Space group P2_1/c (No. 14), 28 atoms in the conventional cell
Cell: a = 5.999 Å, b = 5.768 Å, c = 10.444 Å, β = 123.30 °
Li ×4 at 0.8970 0.0044 0.6353; neighbours 4 O at 1.92–2.10 Å
Mn ×2 at 0.5000 0.5000 0.5000; neighbours 6 O at 1.93–2.18 Å
Mn ×4 at 0.4947 0.2437 0.7459; neighbours 6 O at 1.92–2.24 Å
Sb ×2 at 0.0000 0.0000 0.0000; neighbours 6 O at 1.94–2.03 Å
O ×4 at 0.3147 0.9943 0.7746; neighbours 3 Mn at 1.92–1.98 Å, 1 Li at 2.10 Å
O ×4 at 0.7758 0.7558 0.9989; neighbours 1 Li at 1.92 Å, 1 Sb at 1.94 Å, 2 Mn at 2.15–2.18 Å
O ×4 at 0.7461 0.2820 0.5024; neighbours 2 Mn at 1.93–2.24 Å, 1 Li at 1.98 Å, 1 Sb at 1.99 Å
O ×4 at 0.7437 0.9983 0.7684; neighbours 2 Mn at 1.98–2.00 Å, 1 Sb at 2.03 Å, 1 Li at 2.05 Å
Volume 151.0 Å³ per formula unit, formation energy -28.62 eV per formula unit